Relaxed crystal structure (computed, ±5 kJ/mol per atom)

CoH20N2Se2O14
Space group P2_1/c (No. 14), 78 atoms in the conventional cell
Cell: a = 6.383 Å, b = 12.501 Å, c = 9.242 Å, β = 106.65 °
Co ×2 at 0.5000 0.0000 0.5000
H ×4 at 0.9528 0.8137 0.0783
H ×4 at 0.5509 0.4041 0.2603
H ×4 at 0.6956 0.6735 0.5774
H ×4 at 0.8793 0.5850 0.6750
H ×4 at 0.8862 0.7111 0.7383
H ×4 at 0.3989 0.1174 0.2448
H ×4 at 0.4946 0.3138 0.1377
H ×4 at 0.1835 0.4164 0.7831
H ×4 at 0.8250 0.1425 0.5216
H ×4 at 0.8378 0.0543 0.4061
Se ×4 at 0.7630 0.1283 0.0836
N ×4 at 0.8536 0.6642 0.6436
O ×4 at 0.3353 0.3942 0.8276
O ×4 at 0.2040 0.9332 0.5016
O ×4 at 0.4624 0.8230 0.8903
O ×4 at 0.4594 0.1126 0.6578
O ×4 at 0.1059 0.9450 0.7710
O ×4 at 0.2895 0.5561 0.5687
O ×4 at 0.0750 0.7283 0.4292
Volume 353.2 Å³ per formula unit, formation energy -3603 kJ/mol